Relaxed crystal structures (calculated, machine-learned potential, ±0.03 eV per atom)

Na9Mn15O32
Space group P1 (No. 1), 56 atoms in the conventional cell
Cell: a = 5.842 Å, b = 6.062 Å, c = 19.751 Å, α = 90.75 °, β = 96.92 °, γ = 117.25 °
Na ×1 at 0.8236 0.1702 0.9663; neighbours 4 O at 2.10–2.16 Å
Na ×1 at 0.2571 0.1289 0.8748; neighbours 6 O at 2.16–2.34 Å
Na ×1 at 0.6896 0.0858 0.7848; neighbours 4 O at 2.10–2.15 Å
Na ×1 at 0.3196 0.3743 0.7209; neighbours 4 O at 2.13–2.21 Å
Na ×1 at 0.7956 0.6358 0.4666; neighbours 4 O at 2.12–2.17 Å
Na ×1 at 0.6879 0.6033 0.2819; neighbours 4 O at 2.15–2.19 Å
Na ×1 at 0.2089 0.3356 0.5358; neighbours 4 O at 2.12–2.16 Å
Na ×1 at 0.2825 0.8930 0.2166; neighbours 4 O at 2.12–2.15 Å
Na ×1 at 0.1929 0.8947 0.0264; neighbours 4 O at 2.12–2.19 Å
Mn ×1 at 0.2574 0.6288 0.8740; neighbours 6 O at 1.87–1.97 Å
Mn ×1 at 0.0005 0.7208 0.7511; neighbours 6 O at 1.80–2.03 Å
Mn ×1 at 0.7665 0.3517 0.6273; neighbours 6 O at 1.90–2.27 Å
Mn ×1 at 0.5174 0.5438 0.9973; neighbours 6 O at 1.80–2.07 Å
Mn ×1 at 0.7643 0.8544 0.6267; neighbours 6 O at 1.88–1.96 Å
Mn ×1 at 0.2615 0.8494 0.6269; neighbours 6 O at 1.89–1.95 Å
Mn ×1 at 0.7568 0.6267 0.8741; neighbours 6 O at 1.87–1.97 Å
Mn ×1 at 0.5007 0.9854 0.5016; neighbours 6 O at 1.93–2.24 Å
Mn ×1 at 0.2380 0.3981 0.1230; neighbours 6 O at 1.95–2.26 Å
Mn ×1 at 0.2413 0.1197 0.3763; neighbours 6 O at 1.89–1.95 Å
Mn ×1 at 0.7418 0.1208 0.3766; neighbours 6 O at 1.89–1.95 Å
Mn ×1 at 0.7349 0.8963 0.1228; neighbours 6 O at 1.85–2.00 Å
Mn ×1 at 0.9794 0.2449 0.2510; neighbours 6 O at 1.87–2.27 Å
Mn ×1 at 0.2414 0.6197 0.3755; neighbours 6 O at 1.89–2.27 Å
Mn ×1 at 0.7363 0.3934 0.1230; neighbours 6 O at 1.88–1.98 Å
O ×1 at 0.2048 0.4043 0.9440; neighbours 2 Mn at 1.80–1.90 Å, 2 Na at 2.13–2.29 Å
O ×1 at 0.6066 0.7847 0.9282; neighbours 3 Mn at 1.95–1.97 Å, 1 Na at 2.16 Å
O ×1 at 0.9128 0.4732 0.8184; neighbours 3 Mn at 1.95–1.97 Å, 1 Na at 2.15 Å
O ×1 at 0.0964 0.7771 0.9205; neighbours 2 Mn at 1.87 Å, 2 Na at 2.12–2.16 Å
O ×1 at 0.3107 0.8554 0.8057; neighbours 2 Mn at 1.81–1.89 Å, 2 Na at 2.10–2.29 Å
O ×1 at 0.8691 0.8581 0.8063; neighbours 2 Mn at 1.80–1.90 Å, 2 Na at 2.10–2.34 Å
O ×1 at 0.1090 0.5638 0.6783; neighbours 3 Mn at 1.92–2.03 Å, 1 Na at 2.15 Å
O ×1 at 0.6472 0.3989 0.9422; neighbours 2 Mn at 1.82–1.89 Å, 2 Na at 2.10–2.33 Å
O ×1 at 0.9258 0.7127 0.5747; neighbours 3 Mn at 1.90–2.27 Å, 1 Na at 2.15 Å
O ×1 at 0.0963 0.9748 0.6854; neighbours 3 Mn at 1.94 Å, 1 Na at 2.21 Å
O ×1 at 0.5730 0.2417 0.4360; neighbours 3 Mn at 1.95 Å, 1 Na at 2.17 Å
O ×1 at 0.4166 0.4773 0.8277; neighbours 2 Mn at 1.87 Å, 2 Na at 2.13–2.16 Å
O ×1 at 0.5978 0.9903 0.6775; neighbours 3 Mn at 1.89–2.25 Å, 1 Na at 2.13 Å
O ×1 at 0.3394 0.4108 0.3274; neighbours 3 Mn at 1.90–2.23 Å, 1 Na at 2.15 Å
O ×1 at 0.4165 0.1399 0.5741; neighbours 3 Mn at 1.93–1.99 Å, 1 Na at 2.14 Å
O ×1 at 0.8606 0.1412 0.5786; neighbours 3 Mn at 1.88–2.24 Å, 1 Na at 2.12 Å
O ×1 at 0.6800 0.5643 0.6794; neighbours 3 Mn at 1.91–2.03 Å, 1 Na at 2.16 Å
O ×1 at 0.1441 0.8281 0.4236; neighbours 3 Mn at 1.89–2.23 Å, 1 Na at 2.12 Å
O ×1 at 0.5891 0.8339 0.4292; neighbours 3 Mn at 1.93–1.99 Å, 1 Na at 2.14 Å
O ×1 at 0.4079 0.9827 0.3242; neighbours 3 Mn at 1.89–2.27 Å, 1 Na at 2.14 Å
O ×1 at 0.5938 0.5819 0.1706; neighbours 3 Mn at 1.96–2.00 Å, 1 Na at 2.19 Å
O ×1 at 0.9046 0.9950 0.3185; neighbours 3 Mn at 1.92–1.96 Å, 1 Na at 2.18 Å
O ×1 at 0.0774 0.2605 0.4281; neighbours 3 Mn at 1.89–2.26 Å, 1 Na at 2.14 Å
O ×1 at 0.4302 0.7288 0.5674; neighbours 3 Mn at 1.95–1.97 Å, 1 Na at 2.16 Å
O ×1 at 0.4315 0.7281 0.0620; neighbours 3 Mn at 1.85–2.25 Å, 1 Na at 2.13 Å
O ×1 at 0.8926 0.4054 0.3226; neighbours 3 Mn at 1.94–1.99 Å, 1 Na at 2.15 Å
O ×1 at 0.6216 0.1018 0.1701; neighbours 3 Mn at 1.88–2.27 Å, 1 Na at 2.13 Å
O ×1 at 0.0481 0.0665 0.1851; neighbours 3 Mn at 1.87–2.26 Å, 1 Na at 2.12 Å
O ×1 at 0.0597 0.5035 0.1836; neighbours 3 Mn at 1.93–2.00 Å, 1 Na at 2.15 Å
O ×1 at 0.8818 0.2105 0.0765; neighbours 3 Mn at 1.95–1.98 Å, 1 Na at 2.15 Å
O ×1 at 0.4152 0.2887 0.0632; neighbours 3 Mn at 1.92–1.96 Å, 1 Na at 2.19 Å
O ×1 at 0.8404 0.6908 0.0717; neighbours 3 Mn at 1.94–2.07 Å, 1 Na at 2.17 Å
Volume 615.4 Å³ per formula unit, formation energy -108.11 eV per formula unit

Na3MnO3
Space group P2_1/c (No. 14), 28 atoms in the conventional cell
Cell: a = 5.944 Å, b = 10.731 Å, c = 5.939 Å, β = 92.14 °
Na ×4 at 0.4451 0.2246 0.5959; neighbours 5 O at 2.34–2.54 Å
Na ×4 at 0.1426 0.0001 0.6438; neighbours 5 O at 2.26–2.50 Å
Na ×4 at 0.0042 0.7225 0.5208; neighbours 5 O at 2.25–2.81 Å
Mn ×4 at 0.6637 0.0012 0.8299; neighbours 4 O at 1.84–1.93 Å
O ×4 at 0.3892 0.0876 0.8950; neighbours 2 Mn at 1.93 Å, 4 Na at 2.26–2.81 Å
O ×4 at 0.2050 0.6290 0.8253; neighbours 1 Mn at 1.84 Å, 5 Na at 2.33–2.50 Å
O ×4 at 0.1908 0.3716 0.8045; neighbours 1 Mn at 1.84 Å, 6 Na at 2.25–2.54 Å
Volume 94.6 Å³ per formula unit, formation energy -12.45 eV per formula unit

Na5Mn2O8
Space group P2_1/c (No. 14), 120 atoms in the conventional cell
Cell: a = 9.813 Å, b = 10.715 Å, c = 18.337 Å, β = 121.71 °
Na ×4 at 0.3322 0.0030 0.5089; neighbours 5 O at 2.37–2.52 Å
Na ×4 at 0.8155 0.0062 0.9914; neighbours 6 O at 2.37–2.65 Å
Na ×4 at 0.3941 0.9975 0.9040; neighbours 7 O at 2.31–2.98 Å
Na ×4 at 0.1147 0.0019 0.6096; neighbours 7 O at 2.39–2.79 Å
Na ×4 at 0.3150 0.8640 0.2831; neighbours 6 O at 2.31–3.02 Å
Na ×4 at 0.8143 0.7799 0.2493; neighbours 6 O at 2.25–2.67 Å
Na ×4 at 0.6666 0.7629 0.3800; neighbours 5 O at 2.29–2.58 Å
Na ×4 at 0.4074 0.7636 0.1273; neighbours 5 O at 2.27–2.52 Å
Na ×4 at 0.1627 0.7703 0.3961; neighbours 6 O at 2.37–2.52 Å
Na ×4 at 0.8839 0.7744 0.1090; neighbours 6 O at 2.33–2.61 Å
Mn ×4 at 0.4676 0.9746 0.7551; neighbours 4 O at 1.64–1.67 Å
Mn ×4 at 0.9907 0.9566 0.7571; neighbours 4 O at 1.63–1.68 Å
Mn ×4 at 0.0108 0.7250 0.9988; neighbours 4 O at 1.67–1.71 Å
Mn ×4 at 0.5175 0.7357 0.5035; neighbours 4 O at 1.68–1.71 Å
O ×4 at 0.8213 0.9486 0.7535; neighbours 1 Mn at 1.63 Å, 2 Na at 2.31–2.45 Å
O ×4 at 0.5634 0.9722 0.3378; neighbours 1 Mn at 1.67 Å, 4 Na at 2.39–2.79 Å
O ×4 at 0.3634 0.9674 0.1664; neighbours 1 Mn at 1.64 Å, 3 Na at 2.41–2.66 Å
O ×4 at 0.0354 0.9581 0.3241; neighbours 1 Mn at 1.65 Å, 3 Na at 2.37–2.67 Å
O ×4 at 0.8773 0.9789 0.1495; neighbours 1 Mn at 1.66 Å, 3 Na at 2.32–2.65 Å
O ×4 at 0.6790 0.9652 0.2359; neighbours 1 Mn at 1.66 Å, 3 Na at 2.31–2.49 Å
O ×4 at 0.4245 0.8603 0.4388; neighbours 1 Mn at 1.70 Å, 4 Na at 2.46–2.52 Å
O ×4 at 0.0304 0.8623 0.0465; neighbours 1 Mn at 1.67 Å, 3 Na at 2.37–2.45 Å
O ×4 at 0.8913 0.8707 0.5162; neighbours 1 Mn at 1.71 Å, 5 Na at 2.34–2.65 Å
O ×4 at 0.3761 0.8617 0.9997; neighbours 1 Mn at 1.71 Å, 5 Na at 2.36–2.51 Å
O ×4 at 0.4567 0.8191 0.7554; neighbours 1 Mn at 1.67 Å, 3 Na at 2.30–2.60 Å
O ×4 at 0.6216 0.8500 0.9714; neighbours 1 Mn at 1.69 Å, 5 Na at 2.29–2.88 Å
O ×4 at 0.1869 0.8477 0.5324; neighbours 1 Mn at 1.69 Å, 4 Na at 2.27–2.52 Å
O ×4 at 0.0474 0.8107 0.7511; neighbours 1 Mn at 1.68 Å, 4 Na at 2.41–3.02 Å
O ×4 at 0.9136 0.7386 0.8909; neighbours 1 Mn at 1.69 Å, 4 Na at 2.25–2.55 Å
O ×4 at 0.6386 0.7741 0.6071; neighbours 1 Mn at 1.68 Å, 4 Na at 2.32–2.98 Å
Volume 205.0 Å³ per formula unit, formation energy -25.56 eV per formula unit


NaMn2O4
Space group Pc (No. 7), 28 atoms in the conventional cell
Cell: a = 5.891 Å, b = 4.947 Å, c = 12.497 Å, β = 115.79 °
Na ×2 at 0.5040 0.5151 0.7489
Na ×2 at 0.9998 0.8627 0.2494
Mn ×2 at 0.2397 0.5108 0.9949
Mn ×2 at 0.7551 0.5074 0.0033
Mn ×2 at 0.9949 0.0091 0.9981
Mn ×2 at 0.5059 0.0093 0.0038
O ×2 at 0.8824 0.6796 0.4039
O ×2 at 0.6168 0.6816 0.0956
O ×2 at 0.4246 0.6522 0.4137
O ×2 at 0.0798 0.6767 0.0888
O ×2 at 0.1711 0.8534 0.9146
O ×2 at 0.8354 0.8306 0.5880
O ×2 at 0.6900 0.8151 0.9089
O ×2 at 0.3006 0.8068 0.5881
Volume 82.0 Å³ per formula unit, formation energy -13.90 eV per formula unit

---

Na4MnO3
Space group Ibca (No. 73), 64 atoms in the conventional cell
Cell: a = 5.399 Å, b = 10.385 Å, c = 15.487 Å
Na ×16 at 0.4597 0.0400 0.9196
Na ×8 at 0.5000 0.2500 0.7781
Na ×8 at 0.5997 0.0000 0.2500
Mn ×8 at 0.5000 0.2500 0.0782
O ×8 at 0.2500 0.3604 0.0000
O ×16 at 0.6641 0.1230 0.6648
Volume 108.6 Å³ per formula unit, formation energy -12.67 eV per formula unit

---

NaMn2O4
Space group C2/m (No. 12), 28 atoms in the conventional cell
Cell: a = 13.964 Å, b = 2.817 Å, c = 9.056 Å, β = 119.92 °
Na ×4 at 0.8942 0.0000 0.8549
Mn ×4 at 0.0897 0.0000 0.7902
Mn ×4 at 0.6685 0.0000 0.5286
O ×4 at 0.3509 0.0000 0.2820
O ×4 at 0.9268 0.0000 0.5836
O ×4 at 0.0645 0.5000 0.9073
O ×4 at 0.7776 0.5000 0.6318
Volume 77.2 Å³ per formula unit, formation energy -13.92 eV per formula unit

---

NaMnO2
Space group Pmmn (No. 59), 8 atoms in the conventional cell, origin choice 2
Cell: a = 2.858 Å, b = 4.721 Å, c = 6.306 Å
Na ×2 at 0.2500 0.7500 0.6213
Mn ×2 at 0.2500 0.7500 0.1238
O ×2 at 0.7500 0.7500 0.9161
O ×2 at 0.7500 0.7500 0.3269
Volume 42.5 Å³ per formula unit, formation energy -8.29 eV per formula unit

---

Na11Mn13O32
Space group C2/m (No. 12), 112 atoms in the conventional cell
Cell: a = 10.306 Å, b = 5.850 Å, c = 21.004 Å, β = 101.26 °
Na ×2 at 0.5000 0.0000 0.5000
Na ×4 at 0.6877 0.0000 0.6447
Na ×4 at 0.5208 0.5000 0.5894
Na ×4 at 0.5420 0.0000 0.1000
Na ×4 at 0.3880 0.5000 0.1315
Na ×4 at 0.2334 0.0000 0.1595
Mn ×4 at 0.3513 0.0000 0.6187
Mn ×4 at 0.7500 0.2500 0.5000
Mn ×8 at 0.5244 0.7466 0.2616
Mn ×4 at 0.2500 0.2500 0.0000
Mn ×4 at 0.2764 0.5000 0.2618
Mn ×2 at 0.5000 0.5000 0.0000
O ×8 at 0.4003 0.2173 0.5671
O ×4 at 0.2997 0.0000 0.4552
O ×4 at 0.6924 0.5000 0.5498
O ×8 at 0.3493 0.2703 0.2168
O ×8 at 0.2006 0.2903 0.3158
O ×4 at 0.4898 0.0000 0.3163
O ×4 at 0.5898 0.0000 0.2136
O ×4 at 0.2060 0.5000 0.0481
O ×4 at 0.5745 0.5000 0.2158
O ×4 at 0.4599 0.5000 0.3082
O ×8 at 0.5743 0.7238 0.9531
O ×4 at 0.8139 0.0000 0.9504
Volume 621.0 Å³ per formula unit, formation energy -104.18 eV per formula unit

---

Na10Mn2O9
Space group P1 (No. 1), 21 atoms in the conventional cell
Cell: a = 5.768 Å, b = 5.842 Å, c = 9.431 Å, α = 84.13 °, β = 84.87 °, γ = 69.78 °
Na ×1 at 0.8688 0.1558 0.8051
Na ×1 at 0.0329 0.9850 0.2396
Na ×1 at 0.3856 0.2562 0.6099
Na ×1 at 0.8369 0.3381 0.4857
Na ×1 at 0.1377 0.7672 0.5462
Na ×1 at 0.6597 0.2567 0.0730
Na ×1 at 0.2209 0.5865 0.8887
Na ×1 at 0.3464 0.9608 0.9930
Na ×1 at 0.8769 0.6181 0.1120
Na ×1 at 0.6366 0.8630 0.4346
Mn ×1 at 0.2841 0.3342 0.3020
Mn ×1 at 0.7206 0.6703 0.7411
O ×1 at 0.9753 0.9288 0.0050
O ×1 at 0.2289 0.0989 0.4188
O ×1 at 0.2502 0.2866 0.1245
O ×1 at 0.6135 0.2597 0.3153
O ×1 at 0.0240 0.6074 0.3470
O ×1 at 0.0237 0.4623 0.7168
O ×1 at 0.5281 0.5905 0.6348
O ×1 at 0.6149 0.5911 0.9204
O ×1 at 0.7448 0.9549 0.6514
Volume 296.2 Å³ per formula unit, formation energy -34.79 eV per formula unit

---

Na5MnO4
Space group Pmn2_1 (No. 31), 20 atoms in the conventional cell
Cell: a = 7.717 Å, b = 5.978 Å, c = 5.779 Å
Na ×2 at 0.0000 0.1760 0.7608
Na ×4 at 0.8009 0.1075 0.2533
Na ×4 at 0.3209 0.4288 0.5639
Mn ×2 at 0.0000 0.6728 0.5048
O ×2 at 0.0000 0.3732 0.3866
O ×2 at 0.0000 0.7821 0.8116
O ×4 at 0.7754 0.7584 0.4047
Volume 133.3 Å³ per formula unit, formation energy -16.80 eV per formula unit

---

Na4Mn2O5
Space group Fddd (No. 70), 88 atoms in the conventional cell, origin choice 2
Cell: a = 5.715 Å, b = 9.350 Å, c = 19.592 Å
Na ×32 at 0.1288 0.8745 0.7845
Mn ×16 at 0.6250 0.8443 0.6250
O ×8 at 0.6250 0.6250 0.6250
O ×16 at 0.3750 0.8750 0.6903
O ×16 at 0.6250 0.1250 0.4414
Volume 130.9 Å³ per formula unit, formation energy -21.01 eV per formula unit